Polymorphs of NbRh (computed, ±7 meV/atom)

A) P4/mmm, 30.9 Å³ per formula unit, energy above the lowest 0 meV/atom
   Nb: 8 Rh at 2.77 Å, 10 Nb at 2.84–4.02 Å
   Rh: 8 Nb at 2.77 Å, 4 Rh at 2.84 Å

B) P2/m, 30.9 Å³ per formula unit, energy above the lowest 10 meV/atom
   Nb: 8 Rh at 2.73–2.84 Å, 10 Nb at 2.83–4.09 Å
   Nb: 8 Rh at 2.75–2.80 Å, 10 Nb at 2.83–4.05 Å
   Rh: 8 Nb at 2.75–2.80 Å, 4 Rh at 2.83–2.86 Å
   Rh: 8 Nb at 2.73–2.84 Å, 4 Rh at 2.83–2.91 Å

C) Pmma, 30.9 Å³ per formula unit, energy above the lowest 4 meV/atom
   Nb: 8 Rh at 2.74–2.83 Å, 10 Nb at 2.84–4.05 Å
   Nb: 8 Rh at 2.74–2.79 Å, 10 Nb at 2.83–4.05 Å
   Rh: 8 Nb at 2.74–2.83 Å, 4 Rh at 2.84–2.87 Å
   Rh: 8 Nb at 2.75–2.79 Å, 4 Rh at 2.80–2.87 Å

D) P2_1/m, 31.2 Å³ per formula unit, energy above the lowest 7 meV/atom
   Nb: 8 Rh at 2.63–3.11 Å, 8 Nb at 2.81–3.78 Å
   Rh: 8 Nb at 2.63–3.11 Å, 4 Rh at 2.81–2.89 Å

Polymorphs of NbRh2

a) Pm, 44.4 Å³ per formula unit, relative energy 0 meV/atom; a = 4.735 Å, b = 2.807 Å, c = 6.919 Å, β = 105.0 °
   Nb (0.266, 0.500, 0.347): 10 Rh at 2.66–3.78 Å, 4 Nb at 2.81–3.76 Å
   Nb (0.522, 0.500, 0.985): 9 Rh at 2.64–2.81 Å, 4 Nb at 2.81–3.76 Å
   Rh (0.756, 0.000, 0.329): 6 Nb at 2.74–2.77 Å, 6 Rh at 2.75–2.82 Å
   Rh (0.212, 0.000, 0.668): 8 Rh at 2.69–2.81 Å, 4 Nb at 2.69 Å
   Rh (0.019, 0.000, 0.007): 6 Nb at 2.71–2.81 Å, 6 Rh at 2.73–2.82 Å
   Rh (0.725, 0.500, 0.664): 3 Nb at 2.64–3.78 Å, 10 Rh at 2.69–2.81 Å

b) P2/m, 44.3 Å³ per formula unit, relative energy 37 meV/atom; a = 4.758 Å, b = 2.775 Å, c = 6.855 Å, β = 101.9 °
   Nb (0.761, 0.000, 0.327): 9 Rh at 2.71–2.76 Å, 6 Nb at 2.77–4.04 Å
   Rh (0.265, 0.500, 0.333): 6 Nb at 2.74–2.76 Å, 6 Rh at 2.74–2.85 Å
   Rh (0.500, 0.500, 0.000): 4 Nb at 2.71 Å, 8 Rh at 2.74–2.77 Å
   Rh (0.000, 0.000, 0.000): 2 Nb at 2.71 Å, 10 Rh at 2.75–2.77 Å

Polymorphs of NbRh3 (±3 kJ/mol)

A) P6_3/mmc, 57.1 Å³ per formula unit, relative energy 3.2 kJ/mol
   Nb: 12 Rh at 2.72–2.74 Å, 6 Nb at 3.85 Å
   Rh: 8 Rh at 2.69–2.78 Å, 4 Nb at 2.72–2.74 Å

B) P6_3/mmc, 57.0 Å³ per formula unit, relative energy 0.0 kJ/mol
   Nb: 12 Rh at 2.72 Å, 6 Nb at 3.81 Å
   Nb: 12 Rh at 2.69–2.77 Å, 6 Nb at 3.81–3.93 Å
   Rh: 8 Rh at 2.67–2.79 Å, 4 Nb at 2.69–2.73 Å
   Rh: 8 Rh at 2.70–2.74 Å, 4 Nb at 2.72–2.77 Å

C) Pm-3m, 57.0 Å³ per formula unit, relative energy 1.5 kJ/mol
   Nb: 12 Rh at 2.72 Å, 6 Nb at 3.85 Å
   Rh: 8 Rh at 2.72 Å, 4 Nb at 2.72 Å

Polymorphs of NbRu (±7 meV/atom)

A) Pm-3m, 31.2 Å³ per formula unit, energy above the lowest 19 meV/atom
   Nb: 8 Ru at 2.73 Å, 6 Nb at 3.15 Å
   Ru: 8 Nb at 2.73 Å, 6 Ru at 3.15 Å
B) Cmmm, 31.1 Å³ per formula unit, energy above the lowest 136 meV/atom
   Nb: 8 Ru at 2.66–3.12 Å, 6 Nb at 2.80–3.21 Å
   Ru: 8 Nb at 2.66–3.12 Å, 6 Ru at 2.80–3.21 Å
C) P4/mmm, 31.2 Å³ per formula unit, energy above the lowest 0 meV/atom
   Nb: 8 Ru at 2.73 Å, 6 Nb at 3.04–3.38 Å
   Ru: 8 Nb at 2.73 Å, 6 Ru at 3.04–3.38 Å